# Crystal structures (calculated, machine-learned potential, ±0.03 eV/atom)

CaY2S4
Space group Pnma (No. 62), 28 atoms in the conventional cell
Cell: a = 12.918 Å, b = 3.872 Å, c = 13.036 Å
Ca ×4; neighbours 7 S at 2.86–3.01 Å
Y ×4; neighbours 6 S at 2.70–2.79 Å
Y ×4; neighbours 6 S at 2.70–2.75 Å
S ×4; neighbours 2 Y at 2.70 Å, 3 Ca at 2.86–2.92 Å
S ×4; neighbours 3 Y at 2.72 Å, 2 Ca at 2.89 Å
S ×4; neighbours 4 Y at 2.70–2.79 Å
S ×4; neighbours 3 Y at 2.73 Å, 2 Ca at 3.01 Å
Volume 163.0 Å³ per formula unit, formation energy -2.445 eV/atom

Ce2AuP2O
Space group C2/m (No. 12), 24 atoms in the conventional cell
Cell: a = 15.087 Å, b = 4.221 Å, c = 9.913 Å, β = 130.68 °
Ce ×4; neighbours 3 O at 2.37–2.40 Å, 5 P at 2.97–3.74 Å, 2 Au at 3.29 Å
Ce ×4; neighbours 1 O at 2.38 Å, 7 P at 2.98–3.32 Å, 3 Au at 3.14–3.24 Å
P ×4; neighbours 1 P at 2.21 Å, 1 Au at 2.47 Å, 7 Ce at 2.98–3.74 Å
P ×4; neighbours 2 Au at 2.41 Å, 5 Ce at 2.97–3.26 Å
Au ×4; neighbours 3 P at 2.41–2.47 Å, 5 Ce at 3.14–3.29 Å
O ×4; neighbours 4 Ce at 2.37–2.40 Å
Volume 119.7 Å³ per formula unit, formation energy -1.875 eV/atom

Tb4BBr6
Space group C2/c (No. 15), 88 atoms in the conventional cell
Cell: a = 17.748 Å, b = 11.136 Å, c = 12.540 Å, β = 97.91 °
Tb ×8; neighbours 2 B at 2.63–2.68 Å, 4 Br at 2.89–2.97 Å
Tb ×8; neighbours 1 B at 2.52 Å, 5 Br at 2.75–3.00 Å
Tb ×8; neighbours 2 B at 2.59–2.66 Å, 4 Br at 2.87–3.03 Å
Tb ×8; neighbours 1 B at 2.52 Å, 5 Br at 2.83–3.01 Å
B ×8; neighbours 6 Tb at 2.52–2.68 Å
Br ×8; neighbours 2 Tb at 2.75–2.89 Å
Br ×8; neighbours 3 Tb at 2.83–3.01 Å
Br ×8; neighbours 3 Tb at 2.86–3.00 Å
Br ×8; neighbours 3 Tb at 2.86–2.92 Å
Br ×8; neighbours 4 Tb at 2.94–3.03 Å
Br ×8; neighbours 3 Tb at 2.85–2.97 Å
Volume 306.8 Å³ per formula unit, formation energy -1.722 eV/atom

Li3Ni4O8
Space group C2 (No. 5), 30 atoms in the conventional cell
Cell: a = 9.987 Å, b = 5.615 Å, c = 5.015 Å, β = 110.51 °
Li ×2; neighbours 6 O at 2.09–2.20 Å
Li ×4; neighbours 6 O at 2.01–2.15 Å
Ni ×4; neighbours 6 O at 1.86–1.90 Å
Ni ×2; neighbours 6 O at 1.99–2.05 Å
Ni ×2; neighbours 6 O at 1.88–2.11 Å
O ×4; neighbours 3 Ni at 1.86–1.99 Å, 2 Li at 2.02–2.15 Å
O ×4; neighbours 3 Ni at 1.90–2.01 Å, 3 Li at 2.01–2.20 Å
O ×4; neighbours 3 Ni at 1.87–2.05 Å, 2 Li at 2.06–2.10 Å
O ×4; neighbours 3 Ni at 1.86–2.11 Å, 2 Li at 2.05–2.09 Å
Volume 131.7 Å³ per formula unit, formation energy -1.428 eV/atom